Relaxed crystal structure (calculated, from a machine-learned potential, ±0.03 eV/atom)

### CoPO4
Space group P-1 (No. 2), 24 atoms in the conventional cell
Cell: a = 5.735 Å, b = 6.314 Å, c = 9.154 Å, α = 74.56 °, β = 77.89 °, γ = 80.19 °
Co ×2 at 0.3346 0.8948 0.8062; neighbours 5 O at 1.84–2.09 Å
Co ×2 at 0.7876 0.1772 0.5605; neighbours 6 O at 1.82–2.19 Å
P ×2 at 0.8148 0.8843 0.8879; neighbours 4 O at 1.50–1.56 Å
P ×2 at 0.6656 0.7263 0.5074; neighbours 4 O at 1.48–1.56 Å
O ×2 at 0.6301 0.7588 0.8575; neighbours 1 P at 1.53 Å, 1 Co at 1.86 Å
O ×2 at 0.0658 0.7502 0.8649; neighbours 1 P at 1.54 Å, 1 Co at 1.84 Å
O ×2 at 0.2494 0.0694 0.9556; neighbours 1 P at 1.50 Å, 1 Co at 1.91 Å
O ×2 at 0.8338 0.1031 0.7590; neighbours 1 P at 1.56 Å, 1 Co at 1.82 Å
O ×2 at 0.8535 0.8589 0.5320; neighbours 1 P at 1.56 Å, 2 Co at 2.05 Å
O ×2 at 0.4183 0.7670 0.6103; neighbours 1 P at 1.55 Å, 2 Co at 2.07–2.09 Å
O ×2 at 0.7637 0.4888 0.5294; neighbours 1 P at 1.48 Å, 1 Co at 1.90 Å
O ×2 at 0.4031 0.1737 0.6546; neighbours 1 P at 1.55 Å, 2 Co at 1.97–2.19 Å
Volume 77.5 Å³ per formula unit, formation energy -1.866 eV/atom